# Crystal structures (computed, machine-learned potential, ±1.2 kcal/mol per atom)

### CsCuF4
Space group I4/mcm (No. 140), 24 atoms in the conventional cell
Cell: a = 6.127 Å, c = 12.182 Å
Cs ×4; neighbours 8 F at 2.98 Å
Cu ×4; neighbours 4 F at 1.74 Å
F ×16; neighbours 1 Cu at 1.74 Å, 2 Cs at 2.98 Å
Volume 114.3 Å³ per formula unit, formation energy -282 kcal/mol
Same arrangement of atoms: RbAuF4

### TmCuAs2
Space group P4/nmm (No. 129), 8 atoms in the conventional cell
Cell: a = 3.843 Å, c = 9.670 Å
Tm ×2; neighbours 8 As at 2.88–2.98 Å, 4 Cu at 3.20 Å, 4 Tm at 3.84 Å
Cu ×2; neighbours 4 As at 2.50 Å, 4 Cu at 2.72 Å, 4 Tm at 3.20 Å
As ×2; neighbours 4 As at 2.72 Å, 4 Tm at 2.98 Å
As ×2; neighbours 4 Cu at 2.50 Å, 4 Tm at 2.88 Å
Volume 71.4 Å³ per formula unit, formation energy -87 kcal/mol
Same arrangement of atoms: ErCuAs2, UPdAs2, HoCuAs2, CeAgSb2

### Zn3MoN4
Space group Pmn2_1 (No. 31), 16 atoms in the conventional cell
Cell: a = 6.526 Å, b = 5.646 Å, c = 5.300 Å
Zn ×4; neighbours 4 N at 2.03–2.04 Å
Zn ×2; neighbours 4 N at 2.04–2.06 Å
Mo ×2; neighbours 4 N at 1.85–1.87 Å
N ×4; neighbours 1 Mo at 1.87 Å, 3 Zn at 2.03–2.04 Å
N ×2; neighbours 1 Mo at 1.86 Å, 3 Zn at 2.04 Å
N ×2; neighbours 1 Mo at 1.85 Å, 3 Zn at 2.04–2.06 Å
Volume 97.6 Å³ per formula unit, formation energy -43 kcal/mol